# Crystal structure (computed, ±0.05 eV/atom)

### Mg14VGa
Space group Amm2 (No. 38), 32 atoms in the conventional cell
Cell: a = 10.137 Å, b = 6.206 Å, c = 10.867 Å
Mg ×2 at 0.0000 0.5000 0.6667; neighbours 12 Mg at 3.10–3.19 Å
Mg ×2 at 0.0000 0.0000 0.6667; neighbours 12 Mg at 3.10–3.21 Å
Mg ×4 at 0.5000 0.7516 0.4139; neighbours 8 Mg at 3.05–3.12 Å, 2 V at 3.09–3.17 Å, 2 Ga at 3.10–3.16 Å
Mg ×4 at 0.0000 0.7501 0.4185; neighbours 12 Mg at 3.10–3.21 Å
Mg ×8 at 0.2619 0.7480 0.5853; neighbours 1 V at 3.00 Å, 1 Ga at 3.01 Å, 10 Mg at 3.05–3.21 Å
Mg ×4 at 0.2538 0.0000 0.3304; neighbours 1 V at 3.06 Å, 11 Mg at 3.07–3.18 Å
Mg ×4 at 0.2526 0.5000 0.3322; neighbours 1 Ga at 3.08 Å, 11 Mg at 3.09–3.15 Å
V ×2 at 0.5000 0.5000 0.6676; neighbours 10 Mg at 3.00–3.17 Å, 2 Ga at 3.10 Å
Ga ×2 at 0.5000 0.0000 0.6674; neighbours 10 Mg at 3.01–3.16 Å, 2 V at 3.10 Å
Volume 341.8 Å³ per formula unit, formation energy 0.057 eV/atom

# Crystal structure (±5 kJ/mol per atom)

### ZrRh2Ga
Space group I4/mmm (No. 139), 8 atoms in the conventional cell
Cell: a = 4.222 Å, c = 6.858 Å
Zr ×2; neighbours 8 Rh at 2.72 Å, 6 Ga at 2.99–3.43 Å, 4 Zr at 4.22 Å
Ga ×2; neighbours 8 Rh at 2.72 Å, 6 Zr at 2.99–3.43 Å
Rh ×4; neighbours 4 Ga at 2.72 Å, 4 Zr at 2.72 Å, 6 Rh at 2.99–3.43 Å
Volume 61.1 Å³ per formula unit, formation energy -370 kJ/mol